Crystal structures (computed, ±0.05 eV/atom)

HfAgGa2
Space group P4/mmm (No. 123), 4 atoms in the conventional cell
Cell: a = 4.156 Å, c = 3.922 Å
Hf ×1 at 0.5000 0.5000 0.0000; neighbours 8 Ga at 2.86 Å, 4 Ag at 2.94 Å, 6 Hf at 3.92–4.16 Å
Ga ×2 at 0.5000 0.0000 0.5000; neighbours 4 Hf at 2.86 Å, 4 Ag at 2.86 Å, 4 Ga at 2.94 Å
Ag ×1 at 0.0000 0.0000 0.0000; neighbours 8 Ga at 2.86 Å, 4 Hf at 2.94 Å
Volume 67.8 Å³ per formula unit, formation energy -0.367 eV/atom

Ho2AgGa
Space group Fm-3m (No. 225), 16 atoms in the conventional cell
Cell: a = 7.107 Å
Ho ×8 at 0.7500 0.2500 0.2500; neighbours 4 Ag at 3.08 Å, 4 Ga at 3.08 Å, 6 Ho at 3.55 Å
Ga ×4 at 0.5000 0.0000 0.0000; neighbours 8 Ho at 3.08 Å
Ag ×4 at 0.0000 0.0000 0.0000; neighbours 8 Ho at 3.08 Å
Volume 89.7 Å³ per formula unit, formation energy -0.507 eV/atom

HoAgGa
Space group C2/m (No. 12), 12 atoms in the conventional cell
Cell: a = 10.357 Å, b = 4.489 Å, c = 7.042 Å, β = 131.77 °
Ho ×4 at 0.0349 0.5000 0.7899; neighbours 6 Ag at 3.07–3.25 Å, 6 Ga at 3.11–3.21 Å, 6 Ho at 3.48–4.49 Å
Ga ×4 at 0.3402 0.5000 0.3808; neighbours 1 Ga at 2.53 Å, 3 Ag at 2.59–2.89 Å, 6 Ho at 3.11–3.21 Å
Ag ×4 at 0.1727 0.0000 0.2222; neighbours 3 Ga at 2.59–2.89 Å, 1 Ag at 2.77 Å, 6 Ho at 3.07–3.25 Å
Volume 61.0 Å³ per formula unit, formation energy -0.531 eV/atom

Rb2AgGaI6
Space group Fm-3m (No. 225), 40 atoms in the conventional cell
Cell: a = 11.431 Å
Rb ×8 at 0.7500 0.7500 0.7500; neighbours 12 I at 4.04 Å
Ga ×4 at 0.5000 0.0000 0.5000; neighbours 6 I at 2.77 Å
Ag ×4 at 0.0000 0.0000 0.5000; neighbours 6 I at 2.95 Å
I ×24 at 0.7422 0.0000 0.5000; neighbours 1 Ga at 2.77 Å, 1 Ag at 2.95 Å, 4 Rb at 4.04 Å
Volume 373.5 Å³ per formula unit, formation energy -0.905 eV/atom

Crystal structures (±5 kJ/mol per atom)

### LiAgGa2
Space group C2/m (No. 12), 8 atoms in the conventional cell
Cell: a = 8.980 Å, b = 2.958 Å, c = 4.926 Å, β = 100.38 °
Li ×2 at 0.5000 0.5000 0.0000; neighbours 6 Ga at 2.73–2.79 Å, 4 Ag at 2.87 Å, 2 Li at 2.96 Å
Ga ×4 at 0.7480 0.5000 0.7517; neighbours 3 Li at 2.73–2.79 Å, 3 Ag at 2.77 Å, 6 Ga at 2.85–2.96 Å
Ag ×2 at 0.5000 0.0000 0.5000; neighbours 6 Ga at 2.77 Å, 4 Li at 2.87 Å, 2 Ag at 2.96 Å
Volume 64.4 Å³ per formula unit, formation energy -55 kJ/mol

### Li2AgGa
Space group F-43m (No. 216), 16 atoms in the conventional cell
Cell: a = 6.220 Å
Li ×4 at 0.2500 0.7500 0.7500; neighbours 4 Ga at 2.69 Å, 4 Li at 2.69 Å, 6 Ag at 3.11 Å
Li ×4 at 0.0000 0.0000 0.0000; neighbours 4 Ag at 2.69 Å, 4 Li at 2.69 Å, 6 Ga at 3.11 Å
Ga ×4 at 0.5000 0.0000 0.0000; neighbours 10 Li at 2.69–3.11 Å, 4 Ag at 2.69 Å
Ag ×4 at 0.7500 0.2500 0.2500; neighbours 10 Li at 2.69–3.11 Å, 4 Ga at 2.69 Å
Volume 60.2 Å³ per formula unit, formation energy -102 kJ/mol
Same arrangement of atoms: Li2AuSb, Nb2VRe, Mn2NiSn, Mn2TcAl